## Crystal structure (computed, ±0.05 eV per atom)

### BaZnGe
Space group P6_3/mmc (No. 194), 6 atoms in the conventional cell
Cell: a = 4.439 Å, c = 9.555 Å
Ba ×2 at 0.0000 0.0000 0.5000; neighbours 6 Ge at 3.50 Å, 6 Zn at 3.50 Å, 8 Ba at 4.44–4.78 Å
Zn ×2 at 0.6667 0.3333 0.2500; neighbours 3 Ge at 2.56 Å, 6 Ba at 3.50 Å
Ge ×2 at 0.3333 0.6667 0.2500; neighbours 3 Zn at 2.56 Å, 6 Ba at 3.50 Å
Volume 81.5 Å³ per formula unit, formation energy -1.71 eV per formula unit
Same arrangement of atoms: BaCuSb, SrPdAs, BaZnSi, BaCuP